Lowest-energy products of mixtures of solids, 0 K (computed, machine-learned potential)

Sb2O5 + Tl2O3: no products of lower energy found
UTe3 + 3 Mg ⟶ U + 3 MgTe   -296 ± 30 kJ/mol
Au2O3 + 3 Hg ⟶ 2 Au + 3 HgO   -238 ± 15 kJ/mol

* * *

PuS2 + Sc → PuS + ScS   -295 ± 30 kJ/mol
PaBr5 + Ru: no products of lower energy found
8 UF6 + 3 Pt → 3 PtF4 + 4 U2F9   -114 ± 80 kJ/mol
In2Se3 + 3 Eu → 2 In + 3 EuSe   -1052 ± 30 kJ/mol

* * *

BCl3 + FeCl3: no products of lower energy found
LiBr + Th: no products of lower energy found
PBr5 + NiBr2: no products of lower energy found
LiI + Hf: no products of lower energy found
ReCl4 + HgCl2: no products of lower energy found
3 TaBr5 + 5 Lu = 3 Ta + 5 LuBr3   -502 ± 10 kcal/mol
15 Nd2O3 + 15 Sb2O3 = 4 Sb + 4 Nd3Sb5O12 + 6 Nd3SbO7   -373 ± 18 kcal/mol
BaI2 + AsI3: no products of lower energy found

* * *

ScF3 + Tm: no products of lower energy found

SiS2 + RuS2: no products of lower energy found